Polymorphs of MgSm4V4O12 (computed, machine-learned potential, ±7 meV/atom)

a) P1, 251.2 Å³ per formula unit, energy above the lowest 49 meV/atom
   Sm: 8 to 10 O at 2.18–3.30 Å
   Mg: 6 O at 1.99–2.22 Å
   V: 5 to 6 O at 1.87–2.63 Å
   O: 1 to 2 V at 1.87–2.63 Å, 2 to 4 Sm at 2.18–3.30 Å, 0 to 1 Mg at 1.99–2.22 Å
b) P1, 250.3 Å³ per formula unit, energy above the lowest 0 meV/atom
   Sm: 8 to 9 O at 2.25–3.22 Å
   Mg: 4 O at 1.85–1.93 Å
   V: 5 to 6 O at 1.85–2.29 Å
   O: 1 to 2 V at 1.85–2.29 Å, 2 to 3 Sm at 2.25–3.22 Å, 0 to 1 Mg at 1.85–1.93 Å

Polymorphs of MgSm5

A) R32, 183.8 Å³ per formula unit, energy above the lowest 4 meV/atom; a = 6.115 Å, c = 17.030 Å
   Sm (0.325, 0.991, 0.333): 2 Mg at 3.48 Å, 12 Sm at 3.49–4.91 Å
   Sm (0.667, 0.333, 0.168): 12 Sm at 3.49–4.91 Å, 3 Mg at 3.53 Å
   Mg (0.333, 0.667, 0.167): 12 Sm at 3.48–3.53 Å

B) Amm2, 184.9 Å³ per formula unit, energy above the lowest 0 meV/atom; a = 5.689 Å, b = 3.595 Å, c = 18.086 Å
   Sm (0.500, 0.500, 0.502): 12 Sm at 3.50–3.60 Å
   Sm (0.500, 0.000, 0.674): 10 Sm at 3.43–4.71 Å, 4 Mg at 3.47 Å
   Sm (0.500, 0.500, 0.835): 12 Sm at 3.43–4.90 Å, 2 Mg at 3.53 Å
   Sm (0.000, 0.000, 0.556): 2 Mg at 3.47 Å, 12 Sm at 3.50–4.90 Å
   Sm (0.000, 0.000, 0.881): 2 Mg at 3.42 Å, 12 Sm at 3.46–4.71 Å
   Mg (0.000, 0.500, 0.720): 10 Sm at 3.42–3.53 Å

Polymorphs of MgSm8Ti4O20 (±20 kJ/mol)

A) P1, 430.9 Å³ per formula unit, energy above the lowest 82.0 kJ/mol
   Sm: 6 to 8 O at 2.18–3.22 Å
   Mg: 5 O at 1.88–2.15 Å
   Ti: 6 O at 1.85–2.39 Å
   O: 0 to 5 Sm at 2.18–3.22 Å, 0 to 3 Ti at 1.85–2.39 Å, 0 to 2 Mg at 1.88–2.15 Å

B) Pm, 451.9 Å³ per formula unit, energy above the lowest 0.0 kJ/mol
   Sm: 6 to 7 O at 2.21–2.87 Å
   Mg: 5 O at 1.89–2.42 Å
   Ti: 5 to 6 O at 1.79–2.51 Å
   O: 1 to 4 Sm at 2.21–2.87 Å, 0 to 2 Mg at 1.89–2.42 Å, 0 to 3 Ti at 1.79–2.51 Å

C) P1, 446.1 Å³ per formula unit, energy above the lowest 61.8 kJ/mol
   Sm: 6 to 8 O at 2.24–3.20 Å
   Mg: 5 O at 1.95–2.37 Å
   Ti: 5 to 6 O at 1.79–2.78 Å
   O: 1 to 4 Sm at 2.24–3.20 Å, 0 to 3 Ti at 1.79–2.78 Å, 0 to 2 Mg at 1.95–2.37 Å